Relaxed crystal structure (computed, ±3 kJ/mol per atom)

### Na3MgMoO3F3
Space group P1 (No. 1), 11 atoms in the conventional cell
Cell: a = 5.440 Å, b = 5.481 Å, c = 6.194 Å, α = 92.94 °, β = 113.52 °, γ = 119.01 °
Na ×1 at 0.6239 0.8120 0.4490
Na ×1 at 0.9091 0.4532 0.3670
Na ×1 at 0.5447 0.2762 0.8148
Mg ×1 at 0.2713 0.6211 0.9108
Mo ×1 at 0.0534 0.0160 0.0595
O ×1 at 0.1348 0.7305 0.1439
O ×1 at 0.4108 0.3848 0.1164
O ×1 at 0.7451 0.0121 0.1063
F ×1 at 0.8455 0.2667 0.6753
F ×1 at 0.0934 0.8633 0.7425
F ×1 at 0.3977 0.5735 0.6641
Volume 141.0 Å³ per formula unit, formation energy -2662 kJ/mol